Relaxed crystal structures (calculated, from a machine-learned potential, ±0.05 eV/atom)

CsAgAlF6
Space group P2_1/c (No. 14), 36 atoms in the conventional cell
Cell: a = 7.200 Å, b = 7.253 Å, c = 12.342 Å, β = 123.34 °
Cs ×4 at 0.6102 0.4738 0.8695; neighbours 15 F at 2.97–3.82 Å
Al ×2 at 0.5000 0.0000 0.0000; neighbours 6 F at 1.78–1.85 Å
Al ×2 at 0.0000 0.5000 0.5000; neighbours 6 F at 1.80 Å
Ag ×4 at 0.9927 0.2106 0.7442; neighbours 6 F at 2.05–2.39 Å
F ×4 at 0.7468 0.5435 0.4938; neighbours 2 Al at 1.81–1.85 Å, 2 Cs at 3.73–3.75 Å
F ×4 at 0.0940 0.0442 0.3424; neighbours 2 Ag at 2.05 Å, 3 Cs at 3.02–3.68 Å
F ×4 at 0.0518 0.2951 0.5944; neighbours 1 Al at 1.80 Å, 1 Ag at 2.20 Å, 3 Cs at 3.22–3.79 Å
F ×4 at 0.3669 0.3819 0.3481; neighbours 1 Al at 1.79 Å, 1 Ag at 2.36 Å, 2 Cs at 2.97–3.05 Å
F ×4 at 0.8488 0.1339 0.8533; neighbours 1 Al at 1.80 Å, 1 Ag at 2.17 Å, 2 Cs at 3.07–3.14 Å
F ×4 at 0.3841 0.7876 0.9178; neighbours 1 Al at 1.78 Å, 1 Ag at 2.39 Å, 3 Cs at 3.04–3.82 Å
Volume 134.6 Å³ per formula unit, formation energy -2.861 eV/atom

Eu2Ag5Al5
Space group Pmmm (No. 47), 12 atoms in the conventional cell
Cell: a = 4.438 Å, b = 5.490 Å, c = 9.747 Å
Eu ×1 at 0.0000 0.5000 0.0000; neighbours 6 Ag at 3.13–3.19 Å, 12 Al at 3.53–3.59 Å, 2 Eu at 4.44 Å
Eu ×1 at 0.0000 0.0000 0.5000; neighbours 10 Ag at 3.24–3.53 Å, 8 Al at 3.55 Å, 2 Eu at 4.44 Å
Al ×1 at 0.5000 0.0000 0.0000; neighbours 4 Ag at 2.75 Å, 4 Al at 2.81 Å, 4 Eu at 3.53 Å
Al ×4 at 0.5000 0.7518 0.2524; neighbours 5 Ag at 2.70–2.78 Å, 3 Al at 2.73–2.81 Å, 4 Eu at 3.55–3.59 Å
Ag ×2 at 0.0000 0.5000 0.3211; neighbours 4 Al at 2.70 Å, 5 Ag at 2.82–3.49 Å, 3 Eu at 3.13–3.25 Å
Ag ×2 at 0.0000 0.0000 0.8326; neighbours 6 Al at 2.73–2.75 Å, 3 Ag at 3.13–3.26 Å, 3 Eu at 3.19–3.24 Å
Ag ×1 at 0.5000 0.5000 0.5000; neighbours 4 Al at 2.78 Å, 4 Ag at 2.82 Å, 4 Eu at 3.53 Å
Volume 237.4 Å³ per formula unit, formation energy -0.281 eV/atom

Li2AgAlF6
Space group Fm-3m (No. 225), 40 atoms in the conventional cell
Cell: a = 8.190 Å
Li ×8 at 0.7500 0.2500 0.7500
Al ×4 at 0.5000 0.5000 0.0000; neighbours 6 F at 1.78 Å
Ag ×4 at 0.5000 0.5000 0.5000; neighbours 6 F at 2.31 Å
F ×24 at 0.5000 0.5000 0.2177; neighbours 1 Al at 1.78 Å, 1 Ag at 2.31 Å
Volume 137.4 Å³ per formula unit, formation energy -2.751 eV/atom

Relaxed crystal structures (±0.05 eV per atom)

### Ag2NiAlF7
Space group Imma (No. 74), 44 atoms in the conventional cell
Cell: a = 7.162 Å, b = 10.011 Å, c = 7.559 Å
Al ×4 at 0.5000 0.5000 0.0000
Ni ×4 at 0.7500 0.7500 0.7500
Ag ×4 at 0.5000 0.5000 0.5000
Ag ×4 at 0.7500 0.7500 0.2500
F ×8 at 0.5000 0.4124 0.7901
F ×16 at 0.6807 0.3890 0.0734
F ×4 at 0.0000 0.2500 0.1374
Volume 135.5 Å³ per formula unit, formation energy −27.30 eV per formula unit

### RbAgAlF6
Space group P2_1/c (No. 14), 36 atoms in the conventional cell
Cell: a = 7.131 Å, b = 7.039 Å, c = 12.162 Å, β = 124.02 °
Rb ×4 at 0.1067 0.0320 0.3726
Al ×2 at 0.5000 0.0000 0.0000
Al ×2 at 0.0000 0.5000 0.5000
Ag ×4 at 0.4911 0.1978 0.7433
F ×4 at 0.1069 0.2717 0.5706
F ×4 at 0.5495 0.2169 0.0893
F ×4 at 0.2589 0.5521 0.5071
F ×4 at 0.8691 0.0996 0.8377
F ×4 at 0.3253 0.3736 0.3458
F ×4 at 0.6139 0.4417 0.8512
Volume 126.5 Å³ per formula unit, formation energy −25.63 eV per formula unit

### HoAg2Al
Space group Fm-3m (No. 225), 16 atoms in the conventional cell
Cell: a = 6.741 Å
Ho ×4 at 0.5000 0.5000 0.5000
Al ×4 at 0.0000 0.0000 0.0000
Ag ×8 at 0.2500 0.7500 0.7500
Volume 76.6 Å³ per formula unit, formation energy −1.30 eV per formula unit

### Ag2AlInS4
Space group I-4 (No. 82), 16 atoms in the conventional cell
Cell: a = 5.784 Å, c = 10.712 Å
Al ×2 at 0.5000 0.0000 0.2500
In ×2 at 0.5000 0.5000 0.5000
Ag ×2 at 0.0000 0.5000 0.2500
Ag ×2 at 0.5000 0.5000 0.0000
S ×8 at 0.7206 0.7659 0.3677
Volume 179.2 Å³ per formula unit, formation energy −6.04 eV per formula unit

### AgAl4InS8
Space group R3m (No. 160), 42 atoms in the conventional cell
Cell: a = 7.165 Å, c = 17.949 Å
Al ×3 at 0.6667 0.3333 0.7088
Al ×9 at 0.1575 0.8425 0.8352
In ×3 at 0.0000 0.0000 0.9944
Ag ×3 at 0.6667 0.3333 0.9638
S ×9 at 0.8430 0.1570 0.9060
S ×3 at 0.0000 0.0000 0.7627
S ×9 at 0.4930 0.5070 0.7567
S ×3 at 0.3333 0.6667 0.9095
Volume 266.0 Å³ per formula unit, formation energy −14.98 eV per formula unit

### Ag2AlInSe4
Space group I-4 (No. 82), 16 atoms in the conventional cell
Cell: a = 6.021 Å, c = 11.263 Å
Al ×2 at 0.0000 0.0000 0.5000
In ×2 at 0.0000 0.5000 0.7500
Ag ×2 at 0.5000 0.5000 0.5000
Ag ×2 at 0.0000 0.5000 0.2500
Se ×8 at 0.7720 0.2357 0.6184
Volume 204.1 Å³ per formula unit, formation energy −5.18 eV per formula unit